## Crystal structures (calculated, ±3 kJ/mol per atom)

### Ni2MnV3P6O24
Space group P1 (No. 1), 36 atoms in the conventional cell
Cell: a = 8.243 Å, b = 8.318 Å, c = 8.406 Å, α = 60.59 °, β = 61.41 °, γ = 61.41 °
Mn ×1; neighbours 6 O at 1.87–2.18 Å
V ×1; neighbours 6 O at 1.80–1.99 Å
V ×1; neighbours 6 O at 1.91–2.05 Å
V ×1; neighbours 6 O at 1.81–1.99 Å
Ni ×1; neighbours 6 O at 2.03–2.12 Å
Ni ×1; neighbours 6 O at 2.09–2.19 Å
P ×1; neighbours 4 O at 1.50–1.55 Å
P ×1; neighbours 4 O at 1.48–1.55 Å
P ×1; neighbours 4 O at 1.50–1.55 Å
P ×1; neighbours 4 O at 1.50–1.55 Å
P ×1; neighbours 4 O at 1.49–1.55 Å
P ×1; neighbours 4 O at 1.50–1.55 Å
O ×1; neighbours 1 P at 1.55 Å, 1 V at 1.81 Å
O ×1; neighbours 1 P at 1.53 Å, 1 V at 1.85 Å
O ×1; neighbours 1 P at 1.53 Å, 1 V at 1.85 Å
O ×1; neighbours 1 P at 1.53 Å, 1 V at 2.01 Å, 1 Ni at 2.12 Å
O ×1; neighbours 1 P at 1.50 Å, 1 Mn at 1.87 Å
O ×1; neighbours 1 P at 1.55 Å, 1 V at 1.97 Å, 1 Ni at 2.17 Å
O ×1; neighbours 1 P at 1.54 Å, 1 V at 2.00 Å, 1 Ni at 2.10 Å
O ×1; neighbours 1 P at 1.55 Å, 1 V at 1.97 Å, 1 Ni at 2.12 Å
O ×1; neighbours 1 P at 1.50 Å, 1 V at 1.91 Å
O ×1; neighbours 1 P at 1.55 Å, 1 V at 1.99 Å, 1 Ni at 2.10 Å
O ×1; neighbours 1 P at 1.51 Å, 1 Ni at 2.03 Å, 1 Mn at 2.18 Å
O ×1; neighbours 1 P at 1.49 Å, 1 V at 1.97 Å
O ×1; neighbours 1 P at 1.48 Å, 1 Mn at 2.00 Å
O ×1; neighbours 1 P at 1.53 Å, 1 V at 2.05 Å, 1 Ni at 2.08 Å
O ×1; neighbours 1 P at 1.55 Å, 1 V at 1.97 Å, 1 Ni at 2.13 Å
O ×1; neighbours 1 P at 1.50 Å, 1 Mn at 1.89 Å
O ×1; neighbours 1 P at 1.55 Å, 1 V at 1.99 Å, 1 Ni at 2.09 Å
O ×1; neighbours 1 P at 1.55 Å, 1 Mn at 1.96 Å, 1 Ni at 2.12 Å
O ×1; neighbours 1 P at 1.55 Å, 1 V at 1.96 Å, 1 Ni at 2.19 Å
O ×1; neighbours 1 P at 1.50 Å, 1 V at 1.92 Å
O ×1; neighbours 1 P at 1.54 Å, 1 Mn at 1.96 Å, 1 Ni at 2.12 Å
O ×1; neighbours 1 P at 1.53 Å, 1 V at 1.86 Å
O ×1; neighbours 1 P at 1.55 Å, 1 V at 1.80 Å
O ×1; neighbours 1 P at 1.54 Å, 1 V at 1.85 Å
Volume 417.9 Å³ per formula unit, formation energy -8166 kJ/mol

---

### V6O7F5
Space group P1 (No. 1), 18 atoms in the conventional cell
Cell: a = 4.589 Å, b = 5.503 Å, c = 7.603 Å, α = 85.97 °, β = 88.49 °, γ = 87.95 °
V ×1; neighbours 4 O at 1.93–1.97 Å, 2 F at 2.09–2.12 Å
V ×1; neighbours 4 O at 1.91–1.99 Å, 2 F at 2.06–2.11 Å
V ×1; neighbours 4 O at 1.90–2.04 Å, 2 F at 2.03 Å
V ×1; neighbours 3 O at 1.93 Å, 3 F at 2.01–2.07 Å
V ×1; neighbours 3 O at 1.89–1.96 Å, 3 F at 2.01–2.08 Å
V ×1; neighbours 3 O at 1.73–1.85 Å, 3 F at 2.03–2.10 Å
O ×1; neighbours 3 V at 1.85–1.96 Å
O ×1; neighbours 3 V at 1.85–1.94 Å
O ×1; neighbours 3 V at 1.73–2.04 Å
O ×1; neighbours 3 V at 1.93–1.96 Å
O ×1; neighbours 3 V at 1.89–1.97 Å
O ×1; neighbours 3 V at 1.90–1.97 Å
O ×1; neighbours 3 V at 1.93–1.95 Å
F ×1; neighbours 3 V at 2.01 Å
F ×1; neighbours 3 V at 2.03–2.09 Å
F ×1; neighbours 3 V at 2.01–2.07 Å
F ×1; neighbours 3 V at 2.02–2.11 Å
F ×1; neighbours 3 V at 2.07–2.12 Å
Volume 191.4 Å³ per formula unit, formation energy -4783 kJ/mol

---

### CaVAsO5
Space group P2_12_12_1 (No. 19), 32 atoms in the conventional cell
Cell: a = 5.863 Å, b = 7.472 Å, c = 8.902 Å
Ca ×4; neighbours 8 O at 2.25–2.96 Å
V ×4; neighbours 6 O at 1.89–2.10 Å
As ×4; neighbours 4 O at 1.67–1.70 Å
O ×4; neighbours 1 As at 1.70 Å, 2 V at 2.04–2.07 Å, 1 Ca at 2.96 Å
O ×4; neighbours 1 As at 1.67 Å, 2 Ca at 2.40–2.46 Å
O ×4; neighbours 1 As at 1.69 Å, 1 V at 2.10 Å, 2 Ca at 2.57–2.61 Å
O ×4; neighbours 1 As at 1.69 Å, 1 V at 2.06 Å, 2 Ca at 2.45–2.74 Å
O ×4; neighbours 2 V at 1.89 Å, 1 Ca at 2.25 Å
Volume 97.5 Å³ per formula unit, formation energy -1871 kJ/mol

---

### K3YF6
Space group P2_1/c (No. 14), 20 atoms in the conventional cell
Cell: a = 6.261 Å, b = 6.540 Å, c = 10.757 Å, β = 124.14 °
K ×4; neighbours 8 F at 2.62–3.44 Å
K ×2; neighbours 6 F at 2.55–2.64 Å
Y ×2; neighbours 6 F at 2.16 Å
F ×4; neighbours 1 Y at 2.17 Å, 3 K at 2.62–2.66 Å
F ×4; neighbours 1 Y at 2.17 Å, 4 K at 2.63–3.44 Å
F ×4; neighbours 1 Y at 2.16 Å, 4 K at 2.55–3.08 Å
Volume 182.3 Å³ per formula unit, formation energy -3464 kJ/mol

---

### Sr2NdSmMn4O12
Space group Cm (No. 8), 40 atoms in the conventional cell
Cell: a = 7.662 Å, b = 7.582 Å, c = 7.655 Å, β = 90.68 °
Sr ×2; neighbours 12 O at 2.44–3.01 Å
Sr ×2; neighbours 12 O at 2.44–3.01 Å
Nd ×2; neighbours 12 O at 2.36–3.12 Å
Sm ×2; neighbours 12 O at 2.35–3.07 Å
Mn ×4; neighbours 6 O at 1.92–1.95 Å
Mn ×4; neighbours 6 O at 1.91–1.94 Å
O ×4; neighbours 2 Mn at 1.93 Å, 1 Sm at 2.42 Å, 2 Sr at 2.57–2.84 Å, 1 Nd at 2.96 Å
O ×4; neighbours 2 Mn at 1.93 Å, 1 Nd at 2.44 Å, 2 Sr at 2.56–2.85 Å, 1 Sm at 2.96 Å
O ×4; neighbours 2 Mn at 1.93 Å, 2 Sm at 2.41–2.98 Å, 2 Sr at 2.56–2.85 Å
O ×4; neighbours 2 Mn at 1.93 Å, 2 Nd at 2.45–2.94 Å, 2 Sr at 2.56–2.85 Å
O ×2; neighbours 2 Mn at 1.91 Å, 2 Sr at 2.44–3.01 Å, 1 Sm at 2.70 Å, 1 Nd at 2.73 Å
O ×2; neighbours 2 Mn at 1.92 Å, 2 Sr at 2.44–3.01 Å, 1 Nd at 2.70 Å, 1 Sm at 2.72 Å
O ×2; neighbours 2 Mn at 1.95 Å, 1 Sm at 2.35 Å, 2 Sr at 2.72 Å, 1 Nd at 3.12 Å
O ×2; neighbours 2 Mn at 1.94 Å, 1 Nd at 2.36 Å, 2 Sr at 2.72 Å, 1 Sm at 3.07 Å
Volume 222.3 Å³ per formula unit, formation energy -5357 kJ/mol

---

### Na6Sc2Ta6Si9S3O48
Space group P1 (No. 1), 222 atoms in the conventional cell
Cell: a = 8.844 Å, b = 15.243 Å, c = 22.278 Å, α = 89.89 °, β = 89.96 °, γ = 89.99 °
Na: neighbours 5 to 8 O at 2.23–3.00 Å
Sc: neighbours 6 O at 1.94–2.35 Å
Ta: neighbours 6 O at 1.83–2.32 Å
Si: neighbours 4 O at 1.57–1.69 Å
S: neighbours 4 O at 1.44–1.52 Å
O: neighbours 0 to 1 Si at 1.57–1.69 Å, 0 to 1 Ta at 1.83–2.32 Å, 0 to 1 S at 1.44–1.52 Å, 0 to 1 Sc at 1.94–2.35 Å, 0 to 3 Na at 2.23–3.00 Å
Volume 1001.0 Å³ per formula unit, formation energy -20133 kJ/mol